Relaxed crystal structure (computed, machine-learned potential, ±5 kJ/mol per atom)

### Ce3Ag4Sn4
Space group Immm (No. 71), 22 atoms in the conventional cell
Cell: a = 4.664 Å, b = 7.336 Å, c = 15.421 Å
Ce ×2; neighbours 6 Sn at 3.24–3.33 Å, 8 Ag at 3.78 Å, 6 Ce at 4.18–4.66 Å
Ce ×4; neighbours 6 Ag at 3.30–3.40 Å, 8 Sn at 3.33–3.90 Å, 5 Ce at 4.02–4.66 Å
Ag ×8; neighbours 4 Sn at 2.75–2.86 Å, 3 Ag at 2.83–3.51 Å, 5 Ce at 3.30–3.78 Å
Sn ×4; neighbours 6 Ag at 2.82–2.86 Å, 5 Ce at 3.33–3.90 Å
Sn ×4; neighbours 2 Ag at 2.75 Å, 1 Sn at 2.84 Å, 6 Ce at 3.24–3.39 Å
Volume 263.8 Å³ per formula unit, formation energy -694 kJ/mol


Relaxed crystal structures (±1.2 kcal/mol per atom)

HoCo3P2
Space group Pmmn (No. 59), 36 atoms in the conventional cell, origin choice 2
Cell: a = 3.668 Å, b = 10.484 Å, c = 12.140 Å
Ho ×2 at 0.7500 0.2500 0.5237
Ho ×4 at 0.2500 0.5688 0.2059
Co ×2 at 0.7500 0.2500 0.9876
Co ×4 at 0.2500 0.0479 0.4310
Co ×4 at 0.2500 0.6289 0.7092
Co ×4 at 0.2500 0.0834 0.9955
Co ×2 at 0.2500 0.2500 0.1599
Co ×2 at 0.2500 0.2500 0.7034
P ×4 at 0.2500 0.0626 0.6167
P ×2 at 0.2500 0.2500 0.8825
P ×4 at 0.2500 0.5960 0.8921
P ×2 at 0.2500 0.2500 0.3467
Volume 77.8 Å³ per formula unit, formation energy -134 kcal/mol

---

SrH4N2
Space group P2_1/c (No. 14), 28 atoms in the conventional cell
Cell: a = 6.681 Å, b = 7.687 Å, c = 6.594 Å, β = 109.57 °
Sr ×4 at 0.2503 0.6219 0.4983
H ×4 at 0.0630 0.9648 0.3817
H ×4 at 0.8924 0.8193 0.2589
H ×4 at 0.6253 0.7659 0.8397
H ×4 at 0.5408 0.9023 0.6461
N ×4 at 0.0233 0.8841 0.2509
N ×4 at 0.5077 0.8556 0.7766
Volume 79.8 Å³ per formula unit, formation energy -97 kcal/mol

---

ScZn2
Space group P6_3/mmc (No. 194), 12 atoms in the conventional cell
Cell: a = 5.260 Å, c = 8.430 Å
Sc ×4 at 0.3333 0.6667 0.5608
Zn ×2 at 0.0000 0.0000 0.0000
Zn ×6 at 0.1710 0.3420 0.2500
Volume 50.5 Å³ per formula unit, formation energy -23 kcal/mol

---

TbZnSn
Space group P6_3/mmc (No. 194), 12 atoms in the conventional cell
Cell: a = 4.447 Å, c = 15.842 Å
Tb ×2 at 0.0000 0.0000 0.7500
Tb ×2 at 0.0000 0.0000 0.5000
Zn ×4 at 0.6667 0.3333 0.8420
Sn ×4 at 0.6667 0.3333 0.1144
Volume 67.8 Å³ per formula unit, formation energy -49 kcal/mol